# Crystal structures (computed, from a machine-learned potential, ±1.2 kcal/mol per atom)

### Cu2VHO5
Space group P2_1/c (No. 14), 72 atoms in the conventional cell
Cell: a = 6.019 Å, b = 8.517 Å, c = 14.990 Å, β = 93.32 °
V ×4 at 0.7616 0.1878 0.0795; neighbours 4 O at 1.67–1.76 Å
V ×4 at 0.2632 0.5295 0.1558; neighbours 4 O at 1.66–1.77 Å
Cu ×4 at 0.7797 0.5860 0.0719; neighbours 5 O at 1.87–2.45 Å
Cu ×4 at 0.5062 0.8689 0.1388; neighbours 6 O at 1.94–2.42 Å
Cu ×4 at 0.0134 0.8724 0.1370; neighbours 5 O at 1.92–2.20 Å
Cu ×4 at 0.2611 0.1486 0.2149; neighbours 5 O at 1.93–2.30 Å
H ×4 at 0.7296 0.8556 0.0018; neighbours 1 O at 0.97 Å
H ×4 at 0.7326 0.3850 0.2229; neighbours 1 O at 0.99 Å
O ×4 at 0.2438 0.8256 0.0315; neighbours 1 V at 1.67 Å, 2 Cu at 2.20–2.22 Å
O ×4 at 0.2730 0.4599 0.0529; neighbours 1 V at 1.66 Å, 1 Cu at 1.92 Å
O ×4 at 0.7483 0.8132 0.0620; neighbours 1 H at 0.97 Å, 3 Cu at 1.95–1.97 Å
O ×4 at 0.7607 0.3790 0.1129; neighbours 1 V at 1.70 Å, 1 Cu at 1.87 Å
O ×4 at 0.0085 0.1016 0.1251; neighbours 1 V at 1.76 Å, 2 Cu at 1.96–2.01 Å
O ×4 at 0.5301 0.0942 0.1164; neighbours 1 V at 1.72 Å, 2 Cu at 1.95–2.30 Å
O ×4 at 0.5033 0.6459 0.1808; neighbours 1 V at 1.77 Å, 3 Cu at 2.00–2.45 Å
O ×4 at 0.0194 0.6435 0.1650; neighbours 1 V at 1.77 Å, 2 Cu at 1.99 Å
O ×4 at 0.2676 0.9222 0.2148; neighbours 1 H at 0.99 Å, 3 Cu at 1.92–1.94 Å
O ×4 at 0.2501 0.3736 0.2272; neighbours 1 V at 1.71 Å, 2 Cu at 1.93–2.42 Å
Volume 95.9 Å³ per formula unit, formation energy -309 kcal/mol

### Ba7B3GeClO13
Space group Pbam (No. 55), 100 atoms in the conventional cell
Cell: a = 7.387 Å, b = 20.264 Å, c = 11.055 Å
Ba ×4 at 0.3805 0.1322 0.5000; neighbours 7 O at 2.60–3.00 Å, 2 Cl at 3.07–3.22 Å
Ba ×4 at 0.1324 0.0834 0.0000; neighbours 10 O at 2.53–3.04 Å, 1 Ge at 3.12 Å
Ba ×4 at 0.4695 0.2250 0.0000; neighbours 9 O at 2.61–2.99 Å
Ba ×4 at 0.0000 0.0000 0.3134; neighbours 8 O at 2.65–2.96 Å
Ba ×8 at 0.8012 0.1843 0.2665; neighbours 8 O at 2.64–3.56 Å, 2 Cl at 3.22–3.75 Å
Ba ×4 at 0.5000 0.0000 0.2347; neighbours 10 O at 2.72–3.56 Å
Ge ×4 at 0.7095 0.0824 0.0000; neighbours 4 O at 1.73–1.76 Å, 1 Ba at 3.12 Å
B ×8 at 0.2755 0.1605 0.2233; neighbours 3 O at 1.37–1.40 Å
B ×4 at 0.7158 0.0490 0.5000; neighbours 3 O at 1.38 Å
Cl ×4 at 0.0429 0.2204 0.5000; neighbours 6 Ba at 3.07–3.75 Å
O ×4 at 0.7865 0.1647 0.0000; neighbours 1 Ge at 1.76 Å, 5 Ba at 2.61–3.04 Å
O ×4 at 0.2312 0.0161 0.5000; neighbours 1 B at 1.38 Å, 5 Ba at 2.60–3.56 Å
O ×8 at 0.4368 0.1882 0.2608; neighbours 1 B at 1.38 Å, 4 Ba at 2.69–2.99 Å
O ×8 at 0.6668 0.3027 0.8551; neighbours 1 B at 1.40 Å, 5 Ba at 2.68–3.03 Å
O ×8 at 0.6881 0.0814 0.3917; neighbours 1 B at 1.38 Å, 4 Ba at 2.64–2.96 Å
O ×4 at 0.4750 0.0807 0.0000; neighbours 1 Ge at 1.73 Å, 4 Ba at 2.53–3.07 Å
O ×8 at 0.8077 0.0446 0.1265; neighbours 1 Ge at 1.75 Å, 5 Ba at 2.67–3.23 Å
O ×8 at 0.2213 0.0986 0.2583; neighbours 1 B at 1.37 Å, 5 Ba at 2.65–3.56 Å
Volume 413.7 Å³ per formula unit, formation energy -1769 kcal/mol

### RbMg6SbO8
Space group P1 (No. 1), 16 atoms in the conventional cell
Cell: a = 5.448 Å, b = 5.496 Å, c = 7.324 Å, α = 75.04 °, β = 77.30 °, γ = 87.89 °
Rb ×1 at 0.1002 0.9848 0.9912; neighbours 9 O at 2.53–3.57 Å, 1 Sb at 3.30 Å
Mg ×1 at 0.5936 0.6570 0.9659; neighbours 5 O at 1.97–2.24 Å
Mg ×1 at 0.4296 0.4955 0.4557; neighbours 5 O at 2.03–2.19 Å
Mg ×1 at 0.6999 0.2245 0.7331; neighbours 5 O at 1.95–2.27 Å
Mg ×1 at 0.5726 0.1588 0.1961; neighbours 5 O at 1.92–2.48 Å
Mg ×1 at 0.1056 0.5430 0.8076; neighbours 4 O at 1.91–2.02 Å
Mg ×1 at 0.9713 0.4357 0.2913; neighbours 5 O at 1.98–2.21 Å
Sb ×1 at 0.9443 0.8724 0.4674; neighbours 4 O at 1.91–2.24 Å, 1 Rb at 3.30 Å
O ×1 at 0.8979 0.8523 0.7373; neighbours 1 Sb at 1.91 Å, 3 Mg at 2.02–2.27 Å, 1 Rb at 2.62 Å
O ×1 at 0.7284 0.7372 0.3363; neighbours 1 Sb at 1.95 Å, 3 Mg at 2.03–2.48 Å, 1 Rb at 2.92 Å
O ×1 at 0.4625 0.5154 0.7415; neighbours 4 Mg at 1.91–2.24 Å, 1 Rb at 3.44 Å
O ×1 at 0.3424 0.4556 0.2088; neighbours 4 Mg at 1.98–2.07 Å, 1 Rb at 3.32 Å
O ×1 at 0.5631 0.0068 0.9891; neighbours 3 Mg at 1.92–1.97 Å, 2 Rb at 2.53–2.93 Å
O ×1 at 0.6861 0.1798 0.4581; neighbours 4 Mg at 2.08–2.19 Å, 1 Sb at 2.16 Å
O ×1 at 0.8671 0.4143 0.0482; neighbours 4 Mg at 1.93–2.08 Å, 2 Rb at 2.72–3.32 Å
O ×1 at 0.0357 0.4671 0.5725; neighbours 4 Mg at 1.99–2.22 Å, 1 Sb at 2.24 Å, 1 Rb at 3.57 Å
Volume 206.6 Å³ per formula unit, formation energy -898 kcal/mol

### Li3MnVP3O12
Space group C2 (No. 5), 80 atoms in the conventional cell
Cell: a = 11.381 Å, b = 12.556 Å, c = 6.221 Å, β = 113.97 °
Li ×2 at 0.5000 0.5236 0.0000; neighbours 4 O at 2.09–2.30 Å
Li ×2 at 0.5000 0.1956 0.5000; neighbours 4 O at 2.01–2.25 Å
Li ×4 at 0.4771 0.9896 0.7538; neighbours 5 O at 2.08–2.39 Å
Li ×2 at 0.5000 0.7846 0.0000; neighbours 6 O at 2.10–2.30 Å
Li ×2 at 0.5000 0.4680 0.5000; neighbours 6 O at 2.27–2.37 Å
Mn ×4 at 0.2128 0.8414 0.3718; neighbours 6 O at 1.91–2.25 Å
V ×4 at 0.2148 0.1622 0.8899; neighbours 6 O at 1.92–2.13 Å
P ×2 at 0.5000 0.2088 0.0000; neighbours 4 O at 1.53 Å
P ×4 at 0.2292 0.1024 0.3847; neighbours 4 O at 1.50–1.55 Å
P ×4 at 0.2377 0.9007 0.8808; neighbours 4 O at 1.50–1.57 Å
P ×2 at 0.5000 0.7921 0.5000; neighbours 4 O at 1.53–1.55 Å
O ×4 at 0.1712 0.1693 0.1564; neighbours 1 P at 1.55 Å, 1 V at 1.92 Å, 1 Li at 2.30 Å
O ×4 at 0.2149 0.1723 0.5776; neighbours 1 P at 1.55 Å, 1 V at 1.95 Å, 1 Mn at 2.25 Å
O ×4 at 0.5462 0.2784 0.2233; neighbours 1 P at 1.54 Å, 1 Mn at 1.91 Å, 1 Li at 2.25 Å
O ×4 at 0.1584 0.0028 0.8629; neighbours 1 P at 1.55 Å, 1 V at 2.09 Å, 2 Li at 2.29 Å
O ×4 at 0.3977 0.1338 0.0170; neighbours 1 P at 1.53 Å, 1 V at 1.94 Å, 1 Li at 2.39 Å
O ×4 at 0.1429 0.0027 0.3390; neighbours 1 P at 1.55 Å, 2 Li at 2.09–2.27 Å, 1 Mn at 2.16 Å
O ×4 at 0.3700 0.0802 0.4588; neighbours 1 P at 1.50 Å, 2 Li at 2.01–2.08 Å
O ×4 at 0.2223 0.8240 0.0679; neighbours 1 P at 1.57 Å, 1 Mn at 1.95 Å, 1 V at 2.13 Å
O ×4 at 0.1707 0.8428 0.6426; neighbours 1 P at 1.55 Å, 1 Mn at 1.93 Å, 1 Li at 2.37 Å
O ×4 at 0.3783 0.9190 0.9464; neighbours 1 P at 1.50 Å, 3 Li at 2.12–2.14 Å
O ×4 at 0.3943 0.8678 0.5064; neighbours 1 P at 1.55 Å, 1 Mn at 1.92 Å, 1 Li at 2.10 Å
O ×4 at 0.5410 0.7241 0.7228; neighbours 1 P at 1.53 Å, 1 V at 1.98 Å, 1 Li at 2.10 Å
Volume 203.1 Å³ per formula unit, formation energy -1173 kcal/mol